## Relaxed crystal structure (computed, from a machine-learned potential, ±0.03 eV per atom)

Pr2AuP2O
Space group C2/m (No. 12), 24 atoms in the conventional cell
Cell: a = 14.956 Å, b = 4.207 Å, c = 9.870 Å, β = 130.69 °
Pr ×4 at 0.1322 0.0000 0.8123; neighbours 3 O at 2.35–2.39 Å, 5 P at 2.95–3.68 Å, 2 Au at 3.27 Å
Pr ×4 at 0.1729 0.0000 0.2326; neighbours 1 O at 2.36 Å, 7 P at 2.96–3.31 Å, 3 Au at 3.13–3.22 Å
P ×4 at 0.0505 0.5000 0.9541; neighbours 1 P at 2.21 Å, 1 Au at 2.46 Å, 7 Pr at 2.96–3.68 Å
P ×4 at 0.6480 0.5000 0.5294; neighbours 2 Au at 2.40 Å, 5 Pr at 2.95–3.24 Å
Au ×4 at 0.9130 0.5000 0.6253; neighbours 3 P at 2.40–2.46 Å, 5 Pr at 3.13–3.27 Å
O ×4 at 0.2791 0.0000 0.1316; neighbours 4 Pr at 2.35–2.39 Å
Volume 117.7 Å³ per formula unit, formation energy -11.12 eV per formula unit